Rb2CuBiE6 in Fm-3m (No. 225): E = F, Cl, Br and I (computed, ±0.03 eV per atom)

- Rb2CuBiF6: a 8.870 Å, volume per formula unit 174.4 Å³, formation energy -23.53 eV per formula unit
- Rb2CuBiCl6: a 10.327 Å, volume per formula unit 275.3 Å³, formation energy -14.79 eV per formula unit
- Rb2CuBiBr6: a 10.870 Å, volume per formula unit 321.1 Å³, formation energy -11.85 eV per formula unit
- Rb2CuBiI6: a 11.669 Å, volume per formula unit 397.3 Å³, formation energy -8.65 eV per formula unit